## Relaxed crystal structures (computed, ±0.05 eV per atom)

LaH20
Space group P1 (No. 1), 21 atoms in the conventional cell
Cell: a = 3.831 Å, b = 8.518 Å, c = 8.614 Å, α = 68.76 °, β = 89.93 °, γ = 89.98 °
La ×1 at 0.0007 0.0021 0.9977
H ×1 at 0.5004 0.1021 0.0773
H ×1 at 0.5010 0.9191 0.9012
H ×1 at 0.1012 0.6880 0.1395
H ×1 at 0.9012 0.3213 0.8594
H ×1 at 0.0984 0.1930 0.1952
H ×1 at 0.9030 0.8016 0.8128
H ×1 at 0.1004 0.1393 0.6818
H ×1 at 0.8990 0.8620 0.3084
H ×1 at 0.9013 0.1928 0.1951
H ×1 at 0.1002 0.8018 0.8128
H ×1 at 0.9016 0.1386 0.6821
H ×1 at 0.0993 0.8624 0.3085
H ×1 at 0.9009 0.6879 0.1391
H ×1 at 0.1000 0.3213 0.8598
H ×1 at 0.0444 0.5252 0.5209
H ×1 at 0.9479 0.4818 0.4733
H ×1 at 0.4998 0.5400 0.9961
H ×1 at 0.4998 0.4467 0.0210
H ×1 at 0.4988 0.9993 0.4628
H ×1 at 0.5007 0.9739 0.5551
Volume 262.0 Å³ per formula unit, formation energy -0.01 eV per formula unit

Li3La2H6N9O30
Space group P2_13 (No. 198), 200 atoms in the conventional cell
Cell: a = 13.262 Å
Li ×12 at 0.2020 0.9621 0.7761
La ×4 at 0.0284 0.5284 0.9716
La ×4 at 0.7819 0.7819 0.7819
H ×12 at 0.0407 0.6422 0.5214
H ×12 at 0.1082 0.5685 0.5801
N ×12 at 0.2382 0.6185 0.0097
N ×12 at 0.3912 0.6159 0.6309
N ×12 at 0.7079 0.5834 0.8649
O ×12 at 0.8806 0.9211 0.6717
O ×12 at 0.2203 0.5738 0.9304
O ×12 at 0.8372 0.9746 0.8192
O ×12 at 0.3427 0.6014 0.5490
O ×12 at 0.0617 0.8537 0.5330
O ×12 at 0.3635 0.6813 0.6898
O ×12 at 0.7028 0.6638 0.9144
O ×12 at 0.7392 0.5911 0.7734
O ×12 at 0.5017 0.9000 0.6857
O ×12 at 0.1088 0.6162 0.5251
Volume 583.1 Å³ per formula unit, formation energy -52.86 eV per formula unit
Same arrangement of atoms: Li3Nd2H6N9O30

Mg2NiLaH7
Space group P2_1/c (No. 14), 88 atoms in the conventional cell
Cell: a = 13.841 Å, b = 4.633 Å, c = 15.901 Å, β = 124.79 °
La ×4 at 0.2162 0.2379 0.7128
La ×4 at 0.2825 0.2404 0.4950
Mg ×4 at 0.0978 0.7428 0.5069
Mg ×4 at 0.0985 0.7449 0.3139
Mg ×4 at 0.4070 0.7686 0.9089
Mg ×4 at 0.4006 0.7430 0.7130
Ni ×4 at 0.0042 0.2154 0.3901
Ni ×4 at 0.4964 0.2782 0.8869
H ×4 at 0.1025 0.2790 0.5069
H ×4 at 0.8762 0.2843 0.3570
H ×4 at 0.9889 0.8853 0.3590
H ×4 at 0.0455 0.3539 0.3250
H ×4 at 0.3939 0.2683 0.9028
H ×4 at 0.6230 0.2153 0.9829
H ×4 at 0.5158 0.6051 0.8682
H ×4 at 0.4511 0.1356 0.7808
H ×4 at 0.3014 0.7486 0.7632
H ×4 at 0.2639 0.9840 0.6140
H ×4 at 0.2004 0.7271 0.4627
H ×4 at 0.2349 0.5044 0.3503
H ×4 at 0.2854 0.4673 0.6275
H ×4 at 0.2109 0.0231 0.3398
Volume 104.7 Å³ per formula unit, formation energy -4.35 eV per formula unit

MgNi2La2H8
Space group P2_1/c (No. 14), 104 atoms in the conventional cell
Cell: a = 11.703 Å, b = 7.740 Å, c = 12.026 Å, β = 92.86 °
La ×4 at 0.0992 0.8258 0.9184
La ×4 at 0.6029 0.6580 0.8822
La ×4 at 0.1637 0.3262 0.8480
La ×4 at 0.6690 0.1656 0.8155
Mg ×4 at 0.3974 0.0006 0.9191
Mg ×4 at 0.8890 0.4999 0.8758
Ni ×4 at 0.3535 0.6509 0.9558
Ni ×4 at 0.8238 0.8564 0.9178
Ni ×4 at 0.4446 0.3505 0.8609
Ni ×4 at 0.9347 0.1285 0.8170
H ×4 at 0.2328 0.0746 0.9687
H ×4 at 0.9040 0.7098 0.9604
H ×4 at 0.7538 0.3513 0.9650
H ×4 at 0.5373 0.2829 0.9622
H ×4 at 0.0675 0.5365 0.9386
H ×4 at 0.5635 0.9577 0.9250
H ×4 at 0.9279 0.9954 0.9200
H ×4 at 0.3461 0.4460 0.9272
H ×4 at 0.9648 0.2835 0.8973
H ×4 at 0.3178 0.7931 0.8688
H ×4 at 0.7331 0.8665 0.8182
H ×4 at 0.3695 0.1910 0.8200
H ×4 at 0.1587 0.6282 0.7802
H ×4 at 0.0588 0.0680 0.7783
H ×4 at 0.7440 0.4721 0.7808
H ×4 at 0.5182 0.4094 0.7590
Volume 136.0 Å³ per formula unit, formation energy -6.04 eV per formula unit

LaH12NS2O12
Space group P2_1/c (No. 14), 112 atoms in the conventional cell
Cell: a = 7.032 Å, b = 22.714 Å, c = 6.930 Å, β = 98.69 °
La ×4 at 0.7416 0.4013 0.2705
H ×4 at 0.0419 0.5310 0.3883
H ×4 at 0.8500 0.3642 0.8940
H ×4 at 0.7607 0.4184 0.7951
H ×4 at 0.3421 0.4666 0.6348
H ×4 at 0.0148 0.3835 0.6932
H ×4 at 0.1694 0.3639 0.8690
H ×4 at 0.6519 0.5403 0.1405
H ×4 at 0.6538 0.6150 0.5646
H ×4 at 0.1762 0.2574 0.8421
H ×4 at 0.1474 0.1816 0.0214
H ×4 at 0.4469 0.2737 0.1600
H ×4 at 0.8285 0.2526 0.0215
S ×4 at 0.7006 0.2250 0.1167
S ×4 at 0.2736 0.4535 0.2107
N ×4 at 0.2330 0.2189 0.7989
O ×4 at 0.7496 0.1074 0.4066
O ×4 at 0.6411 0.1742 0.9849
O ×4 at 0.5429 0.2768 0.0692
O ×4 at 0.0870 0.3070 0.1717
O ×4 at 0.0714 0.4355 0.2073
O ×4 at 0.6854 0.5130 0.2493
O ×4 at 0.3885 0.4266 0.4206
O ×4 at 0.3694 0.4156 0.0738
O ×4 at 0.2684 0.3158 0.4693
O ×4 at 0.9229 0.3126 0.2767
O ×4 at 0.0744 0.3485 0.7654
O ×4 at 0.8770 0.4354 0.5777
Volume 273.5 Å³ per formula unit, formation energy -30.42 eV per formula unit

LaH2NSO7
Space group P4_1 (No. 76), 48 atoms in the conventional cell
Cell: a = 7.404 Å, c = 11.234 Å
La ×4 at 0.8224 0.3748 0.5610
H ×4 at 0.4332 0.2767 0.8124
H ×4 at 0.4301 0.8956 0.0202
S ×4 at 0.2576 0.6293 0.7419
N ×4 at 0.9297 0.1123 0.7676
O ×4 at 0.1776 0.5601 0.6206
O ×4 at 0.4173 0.5212 0.7678
O ×4 at 0.3080 0.8167 0.7261
O ×4 at 0.1139 0.6024 0.8268
O ×4 at 0.7671 0.1151 0.7243
O ×4 at 0.0244 0.2370 0.7315
O ×4 at 0.5745 0.2193 0.4791
Volume 154.0 Å³ per formula unit, formation energy -19.23 eV per formula unit

LaH2NSO7
Space group P4_1 (No. 76), 48 atoms in the conventional cell
Cell: a = 8.671 Å, c = 7.921 Å
La ×4 at 0.0430 0.3831 0.4232
H ×4 at 0.6411 0.3555 0.8661
H ×4 at 0.3888 0.4959 0.1450
S ×4 at 0.3357 0.7565 0.7596
N ×4 at 0.9254 0.2434 0.7766
O ×4 at 0.2518 0.5404 0.5024
O ×4 at 0.3828 0.6126 0.8794
O ×4 at 0.4145 0.8886 0.8562
O ×4 at 0.1682 0.7610 0.7988
O ×4 at 0.8971 0.1734 0.6416
O ×4 at 0.0196 0.3534 0.7559
O ×4 at 0.6151 0.3202 0.7490
Volume 148.9 Å³ per formula unit, formation energy -15.99 eV per formula unit

LaH6N3S3O9
Space group P6_3 (No. 173), 44 atoms in the conventional cell
Cell: a = 9.714 Å, c = 5.869 Å
La ×2 at 0.6667 0.3333 0.7474
H ×6 at 0.2693 0.9419 0.7112
H ×6 at 0.1266 0.9184 0.8893
S ×6 at 0.0851 0.6898 0.7499
N ×6 at 0.1498 0.8815 0.7392
O ×6 at 0.9137 0.6168 0.7497
O ×6 at 0.4916 0.1476 0.0470
O ×6 at 0.5093 0.8593 0.9566
Volume 239.8 Å³ per formula unit, formation energy -28.91 eV per formula unit